## Relaxed crystal structure (computed, ±0.03 eV/atom)

Li3Mn2C2P2O14
Space group P1 (No. 1), 46 atoms in the conventional cell
Cell: a = 6.112 Å, b = 8.448 Å, c = 9.745 Å, α = 94.65 °, β = 93.54 °, γ = 95.51 °
Li ×1 at 0.0067 0.2263 0.8171; neighbours 4 O at 1.94–2.06 Å
Li ×1 at 0.5047 0.1852 0.8914; neighbours 4 O at 1.94–2.21 Å
Li ×1 at 0.5983 0.2516 0.3719; neighbours 4 O at 1.86–2.19 Å
Li ×1 at 0.4522 0.7443 0.6402; neighbours 4 O at 1.85–2.06 Å
Li ×1 at 0.4206 0.7607 0.1321; neighbours 4 O at 1.93–2.17 Å
Li ×1 at 0.1432 0.9257 0.3833; neighbours 4 O at 1.87–2.10 Å
Mn ×1 at 0.2527 0.3350 0.5903; neighbours 6 O at 1.87–2.20 Å
Mn ×1 at 0.2524 0.3415 0.0991; neighbours 6 O at 1.86–1.94 Å, 1 C at 2.35 Å
Mn ×1 at 0.7804 0.6667 0.9118; neighbours 6 O at 1.86–1.95 Å, 1 C at 2.34 Å
Mn ×1 at 0.7686 0.6708 0.4038; neighbours 6 O at 1.90–2.14 Å
P ×1 at 0.7732 0.4362 0.6393; neighbours 4 O at 1.52–1.55 Å
P ×1 at 0.7679 0.4203 0.1362; neighbours 4 O at 1.51–1.55 Å
P ×1 at 0.2622 0.5813 0.8666; neighbours 4 O at 1.51–1.55 Å
P ×1 at 0.2538 0.5767 0.3651; neighbours 4 O at 1.52–1.57 Å
C ×1 at 0.2985 0.0549 0.6424; neighbours 3 O at 1.23–1.36 Å
C ×1 at 0.2585 0.0749 0.1494; neighbours 3 O at 1.22–1.32 Å, 1 Mn at 2.35 Å
C ×1 at 0.7624 0.9327 0.8666; neighbours 3 O at 1.24–1.31 Å, 1 Mn at 2.34 Å
C ×1 at 0.7300 0.9394 0.3340; neighbours 3 O at 1.23–1.34 Å
O ×1 at 0.2750 0.0840 0.5159; neighbours 1 C at 1.28 Å, 1 Li at 1.87 Å, 1 Mn at 2.20 Å
O ×1 at 0.7561 0.0743 0.8431; neighbours 1 C at 1.24 Å, 2 Li at 1.94 Å
O ×1 at 0.2348 0.1200 0.0235; neighbours 1 C at 1.32 Å, 1 Mn at 1.94 Å, 1 Li at 2.21 Å
O ×1 at 0.2960 0.1876 0.7301; neighbours 1 C at 1.36 Å, 1 Mn at 1.94 Å, 2 Li at 1.96–2.05 Å
O ×1 at 0.6871 0.0651 0.2881; neighbours 1 C at 1.23 Å, 1 Li at 1.86 Å
O ×1 at 0.2949 0.2018 0.2383; neighbours 1 C at 1.31 Å, 1 Mn at 1.89 Å, 1 Li at 2.19 Å
O ×1 at 0.9501 0.3182 0.6389; neighbours 1 P at 1.54 Å, 1 Mn at 1.93 Å, 1 Li at 1.98 Å
O ×1 at 0.5659 0.3489 0.5601; neighbours 1 P at 1.53 Å, 1 Mn at 1.95 Å, 1 Li at 1.98 Å
O ×1 at 0.9487 0.3077 0.1123; neighbours 1 P at 1.54 Å, 1 Mn at 1.86 Å
O ×1 at 0.5549 0.3373 0.0559; neighbours 1 P at 1.55 Å, 1 Mn at 1.92 Å, 1 Li at 1.96 Å
O ×1 at 0.1945 0.4183 0.9231; neighbours 1 P at 1.55 Å, 1 Mn at 1.91 Å, 1 Li at 2.06 Å
O ×1 at 0.7315 0.4745 0.7933; neighbours 1 P at 1.55 Å, 1 Mn at 1.90 Å
O ×1 at 0.1773 0.4227 0.4253; neighbours 1 P at 1.52 Å, 1 Mn at 1.87 Å
O ×1 at 0.7279 0.4462 0.2878; neighbours 1 P at 1.51 Å, 1 Li at 2.01 Å, 1 Mn at 2.11 Å
O ×1 at 0.3051 0.5559 0.7160; neighbours 1 P at 1.51 Å, 1 Li at 1.97 Å, 1 Mn at 2.13 Å
O ×1 at 0.8445 0.5879 0.5737; neighbours 1 P at 1.52 Å, 1 Mn at 1.90 Å
O ×1 at 0.3021 0.5375 0.2107; neighbours 1 P at 1.57 Å, 1 Mn at 1.89 Å, 1 Li at 2.17 Å
O ×1 at 0.8351 0.5785 0.0773; neighbours 1 P at 1.53 Å, 1 Mn at 1.86 Å
O ×1 at 0.0828 0.6934 0.8913; neighbours 1 P at 1.53 Å, 1 Mn at 1.87 Å
O ×1 at 0.4716 0.6624 0.9511; neighbours 1 P at 1.55 Å, 1 Li at 1.94 Å, 1 Mn at 1.95 Å
O ×1 at 0.4606 0.6590 0.4481; neighbours 1 P at 1.53 Å, 1 Mn at 1.95 Å, 1 Li at 1.96 Å
O ×1 at 0.0834 0.6965 0.3658; neighbours 1 P at 1.52 Å, 1 Li at 1.93 Å, 1 Mn at 1.98 Å
O ×1 at 0.7272 0.8109 0.7732; neighbours 1 C at 1.31 Å, 1 Mn at 1.92 Å, 1 Li at 2.06 Å
O ×1 at 0.3208 0.9265 0.6892; neighbours 1 C at 1.23 Å, 1 Li at 1.85 Å
O ×1 at 0.6776 0.7986 0.2610; neighbours 1 C at 1.34 Å, 1 Mn at 1.92 Å, 1 Li at 1.93 Å
O ×1 at 0.8045 0.8841 0.9875; neighbours 1 C at 1.30 Å, 1 Mn at 1.91 Å
O ×1 at 0.2439 0.9377 0.1824; neighbours 1 C at 1.22 Å, 2 Li at 1.97–2.10 Å
O ×1 at 0.8310 0.9234 0.4515; neighbours 1 C at 1.29 Å, 1 Li at 2.06 Å, 1 Mn at 2.14 Å
Volume 249.0 Å³ per formula unit, formation energy -2.128 eV/atom

## Relaxed crystal structures (±0.05 eV per atom)

Mg14CdGa
Space group P-6m2 (No. 187), 16 atoms in the conventional cell
Cell: a = 6.282 Å, c = 10.225 Å
Mg ×3 at 0.6659 0.8329 0.0000; neighbours 10 Mg at 3.13–3.15 Å, 2 Cd at 3.14 Å
Mg ×3 at 0.6650 0.8325 0.5000; neighbours 10 Mg at 3.12–3.16 Å, 2 Ga at 3.14 Å
Mg ×6 at 0.8319 0.1681 0.2518; neighbours 1 Ga at 3.11 Å, 10 Mg at 3.11–3.17 Å, 1 Cd at 3.14 Å
Mg ×2 at 0.3333 0.6667 0.2503; neighbours 12 Mg at 3.13 Å
Cd ×1 at 0.6667 0.3333 0.0000; neighbours 12 Mg at 3.14 Å
Ga ×1 at 0.6667 0.3333 0.5000; neighbours 12 Mg at 3.11–3.14 Å
Volume 349.4 Å³ per formula unit, formation energy -0.38 eV per formula unit
Same arrangement of atoms: RbMg14Sb, Mg14TiCu, Mg14MoCo, NaMg14Sb

---

PbPO4
Space group P2/c (No. 13), 12 atoms in the conventional cell
Cell: a = 4.366 Å, b = 6.971 Å, c = 5.129 Å, β = 90.37 °
P ×2 at 0.0000 0.2866 0.7500; neighbours 4 O at 1.54–1.56 Å
Pb ×2 at 0.5000 0.7021 0.7500; neighbours 6 O at 2.31–2.42 Å
O ×4 at 0.2379 0.4144 0.6072; neighbours 1 P at 1.56 Å, 2 Pb at 2.31–2.42 Å
O ×4 at 0.8326 0.1611 0.5485; neighbours 1 P at 1.54 Å, 1 Pb at 2.31 Å
Volume 78.1 Å³ per formula unit, formation energy -10.57 eV per formula unit

---

Li3Cr5O10
Space group P1 (No. 1), 18 atoms in the conventional cell
Cell: a = 4.993 Å, b = 5.833 Å, c = 6.488 Å, α = 103.68 °, β = 97.68 °, γ = 106.59 °
Li ×1 at 0.2055 0.9029 0.9039; neighbours 6 O at 2.10–2.15 Å
Li ×1 at 0.7998 0.0994 0.0997; neighbours 6 O at 2.11–2.16 Å
Li ×1 at 0.9974 0.5001 0.4999; neighbours 6 O at 2.10–2.15 Å
Cr ×1 at 0.3995 0.7952 0.3053; neighbours 6 O at 1.95–2.00 Å
Cr ×1 at 0.9982 0.9977 0.4992; neighbours 6 O at 1.87–1.98 Å
Cr ×1 at 0.2033 0.4018 0.9029; neighbours 6 O at 1.91–1.95 Å
Cr ×1 at 0.5997 0.2046 0.6942; neighbours 6 O at 1.95–2.00 Å
Cr ×1 at 0.7968 0.5986 0.0960; neighbours 6 O at 1.95–1.99 Å
O ×1 at 0.2924 0.8731 0.5884; neighbours 3 Cr at 1.90–1.99 Å, 2 Li at 2.13–2.14 Å
O ×1 at 0.4880 0.7308 0.0169; neighbours 3 Cr at 1.93–1.97 Å, 2 Li at 2.10–2.16 Å
O ×1 at 0.0905 0.9257 0.2116; neighbours 3 Cr at 1.95–1.99 Å, 2 Li at 2.13 Å
O ×1 at 0.2784 0.3234 0.6177; neighbours 3 Cr at 1.91–1.97 Å, 1 Li at 2.13 Å
O ×1 at 0.7079 0.1276 0.4111; neighbours 3 Cr at 1.90–2.00 Å, 2 Li at 2.11–2.13 Å
O ×1 at 0.5022 0.2657 0.9788; neighbours 3 Cr at 1.94–1.97 Å, 2 Li at 2.11–2.15 Å
O ×1 at 0.9121 0.0783 0.7920; neighbours 3 Cr at 1.92–2.00 Å, 2 Li at 2.13–2.15 Å
O ×1 at 0.0973 0.4656 0.1840; neighbours 3 Cr at 1.95–1.98 Å, 2 Li at 2.12–2.15 Å
O ×1 at 0.7219 0.6795 0.3877; neighbours 3 Cr at 1.87–1.97 Å, 1 Li at 2.11 Å
O ×1 at 0.9092 0.5300 0.8110; neighbours 3 Cr at 1.92–1.99 Å, 2 Li at 2.10–2.14 Å
Volume 171.8 Å³ per formula unit, formation energy -40.08 eV per formula unit

---

MgPb3V2O8
Space group Cm (No. 8), 28 atoms in the conventional cell
Cell: a = 10.419 Å, b = 5.411 Å, c = 7.711 Å, β = 106.07 °
Mg ×2 at 0.3288 0.5000 0.8221; neighbours 5 O at 2.02–2.08 Å
V ×2 at 0.5023 0.0000 0.1828; neighbours 5 O at 1.64–1.96 Å
V ×2 at 0.4606 0.0000 0.7914; neighbours 5 O at 1.70–1.95 Å
Pb ×2 at 0.3347 0.5000 0.3880; neighbours 6 O at 2.34–2.90 Å
Pb ×2 at 0.6591 0.5000 0.5376; neighbours 4 O at 2.29–2.36 Å
Pb ×2 at 0.6473 0.5000 0.0607; neighbours 5 O at 2.26–2.68 Å
O ×4 at 0.4479 0.7684 0.9795; neighbours 2 V at 1.95–1.96 Å, 1 Mg at 2.07 Å, 1 Pb at 2.47 Å
O ×2 at 0.3902 0.0000 0.2962; neighbours 1 V at 1.64 Å, 3 Pb at 2.68–2.90 Å
O ×2 at 0.6238 0.0000 0.7927; neighbours 1 V at 1.70 Å, 1 Mg at 2.08 Å
O ×4 at 0.6405 0.2388 0.2870; neighbours 1 V at 1.94 Å, 3 Pb at 2.26–2.36 Å
O ×4 at 0.3447 0.7579 0.6394; neighbours 1 V at 1.94 Å, 1 Mg at 2.02 Å, 2 Pb at 2.29–2.37 Å
Volume 208.9 Å³ per formula unit, formation energy -28.14 eV per formula unit